## Crystal structures (calculated, machine-learned potential, ±0.05 eV per atom)

### LiBiO3
Space group Pccn (No. 56), 40 atoms in the conventional cell
Cell: a = 4.885 Å, b = 8.791 Å, c = 10.647 Å
Li ×8 at 0.5005 0.2128 0.4033; neighbours 5 O at 1.92–2.32 Å
Bi ×8 at 0.4968 0.5860 0.3636; neighbours 6 O at 2.06–2.11 Å
O ×4 at 0.7500 0.2500 0.7206; neighbours 2 Bi at 2.08 Å, 2 Li at 2.32 Å
O ×4 at 0.2500 0.2500 0.0514; neighbours 2 Li at 2.02 Å, 2 Bi at 2.10 Å
O ×8 at 0.6943 0.0930 0.9584; neighbours 2 Li at 1.92–2.04 Å, 2 Bi at 2.10 Å
O ×8 at 0.2242 0.0831 0.7994; neighbours 1 Li at 1.93 Å, 2 Bi at 2.06–2.11 Å
Volume 57.2 Å³ per formula unit, formation energy -6.60 eV per formula unit

### EuH5CPO7
Space group P-1 (No. 2), 30 atoms in the conventional cell
Cell: a = 6.532 Å, b = 6.920 Å, c = 7.542 Å, α = 110.12 °, β = 94.41 °, γ = 90.74 °
Eu ×2 at 0.8718 0.7763 0.0651; neighbours 8 O at 2.33–2.49 Å
P ×2 at 0.6702 0.2520 0.0204; neighbours 1 H at 1.39 Å, 3 O at 1.51–1.54 Å
H ×2 at 0.4464 0.8419 0.5611; neighbours 1 O at 0.97 Å
H ×2 at 0.1693 0.5165 0.3278; neighbours 1 O at 0.97 Å
H ×2 at 0.7187 0.6721 0.6373; neighbours 1 O at 0.98 Å
H ×2 at 0.5359 0.7624 0.3676; neighbours 1 O at 0.97 Å
H ×2 at 0.6120 0.2855 0.2014; neighbours 1 P at 1.39 Å
C ×2 at 0.9340 0.0904 0.4987; neighbours 2 O at 1.25 Å, 1 C at 1.53 Å
O ×2 at 0.5236 0.7666 0.1084; neighbours 1 P at 1.51 Å, 1 Eu at 2.33 Å
O ×2 at 0.0588 0.7581 0.3498; neighbours 1 C at 1.25 Å, 1 Eu at 2.43 Å
O ×2 at 0.7994 0.0592 0.9626; neighbours 1 P at 1.54 Å, 2 Eu at 2.38–2.47 Å
O ×2 at 0.4335 0.2195 0.4997; neighbours 2 H at 0.97 Å
O ×2 at 0.8296 0.0717 0.3477; neighbours 1 C at 1.25 Å, 1 Eu at 2.43 Å
O ×2 at 0.8201 0.4284 0.0316; neighbours 1 P at 1.53 Å, 2 Eu at 2.35–2.49 Å
O ×2 at 0.2025 0.3727 0.2692; neighbours 2 H at 0.97 Å, 1 Eu at 2.38 Å
Volume 159.4 Å³ per formula unit, formation energy -27.01 eV per formula unit

### Ba3In2P4O16
Space group P2_1/c (No. 14), 50 atoms in the conventional cell
Cell: a = 8.702 Å, b = 9.582 Å, c = 9.113 Å, β = 114.64 °
Ba ×2 at 0.5000 0.0000 0.5000; neighbours 10 O at 2.71–2.86 Å
Ba ×4 at 0.7708 0.6853 0.4359; neighbours 10 O at 2.62–3.61 Å
In ×4 at 0.7598 0.1297 0.2601; neighbours 6 O at 2.11–2.16 Å
P ×4 at 0.5449 0.3706 0.3633; neighbours 4 O at 1.52–1.55 Å
P ×4 at 0.0837 0.9149 0.3222; neighbours 4 O at 1.52–1.56 Å
O ×4 at 0.7048 0.4095 0.5130; neighbours 1 P at 1.53 Å, 1 In at 2.13 Å, 1 Ba at 2.85 Å
O ×4 at 0.4660 0.5109 0.2820; neighbours 1 P at 1.55 Å, 1 In at 2.16 Å, 2 Ba at 2.71–2.95 Å
O ×4 at 0.4201 0.2797 0.3966; neighbours 1 P at 1.52 Å, 3 Ba at 2.71–2.93 Å
O ×4 at 0.5859 0.2975 0.2326; neighbours 1 P at 1.55 Å, 1 In at 2.15 Å, 2 Ba at 2.74–3.03 Å
O ×4 at 0.0602 0.7885 0.2075; neighbours 1 P at 1.56 Å, 1 In at 2.11 Å, 1 Ba at 2.71 Å
O ×4 at 0.9056 0.9434 0.3132; neighbours 1 P at 1.54 Å, 1 In at 2.13 Å, 2 Ba at 3.14–3.37 Å
O ×4 at 0.2068 0.8749 0.4942; neighbours 1 P at 1.53 Å, 1 In at 2.14 Å, 1 Ba at 2.80 Å
O ×4 at 0.1577 0.0400 0.2714; neighbours 1 P at 1.52 Å, 3 Ba at 2.62–3.61 Å
Volume 345.4 Å³ per formula unit, formation energy -71.62 eV per formula unit

### Fe2VP3O12
Space group C2/c (No. 15), 72 atoms in the conventional cell
Cell: a = 14.266 Å, b = 8.519 Å, c = 8.240 Å, β = 123.17 °
V ×4 at 0.7500 0.2500 0.0000; neighbours 6 O at 2.02–2.06 Å
Fe ×8 at 0.3971 0.2500 0.3554; neighbours 6 O at 1.89–2.12 Å
P ×8 at 0.1487 0.1012 0.0490; neighbours 4 O at 1.50–1.56 Å
P ×4 at 0.5000 0.0487 0.7500; neighbours 4 O at 1.51–1.56 Å
O ×8 at 0.9654 0.1415 0.4934; neighbours 1 P at 1.51 Å, 1 Fe at 1.89 Å
O ×8 at 0.0560 0.4491 0.6757; neighbours 1 P at 1.51 Å, 1 Fe at 1.89 Å
O ×8 at 0.1645 0.1614 0.8939; neighbours 1 P at 1.50 Å, 1 Fe at 1.89 Å
O ×8 at 0.1731 0.9224 0.0626; neighbours 1 P at 1.55 Å, 1 V at 2.06 Å, 1 Fe at 2.09 Å
O ×8 at 0.2329 0.1718 0.2542; neighbours 1 P at 1.56 Å, 1 V at 2.02 Å, 1 Fe at 2.12 Å
O ×8 at 0.4057 0.1576 0.5955; neighbours 1 P at 1.56 Å, 1 V at 2.06 Å, 1 Fe at 2.07 Å
Volume 209.5 Å³ per formula unit, formation energy -41.54 eV per formula unit

### Li2V2Si5O13
Space group P-1 (No. 2), 44 atoms in the conventional cell
Cell: a = 7.342 Å, b = 7.432 Å, c = 9.853 Å, α = 83.72 °, β = 68.42 °, γ = 74.99 °
Li ×2 at 0.1946 0.0710 0.8463; neighbours 4 O at 1.79–2.22 Å
Li ×2 at 0.1700 0.4027 0.7399; neighbours 5 O at 1.90–2.48 Å
V ×2 at 0.0369 0.1522 0.5983; neighbours 6 O at 2.16–2.29 Å
V ×2 at 0.4377 0.8514 0.4055; neighbours 6 O at 2.07–2.73 Å
Si ×2 at 0.1673 0.2137 0.2567; neighbours 4 O at 1.61–1.63 Å
Si ×2 at 0.2093 0.6858 0.0451; neighbours 4 O at 1.58–1.66 Å
Si ×2 at 0.3195 0.4539 0.4063; neighbours 4 O at 1.60–1.65 Å
Si ×2 at 0.2533 0.7594 0.7328; neighbours 4 O at 1.60–1.64 Å
Si ×2 at 0.6245 0.7142 0.0484; neighbours 4 O at 1.58–1.64 Å
O ×2 at 0.0196 0.7636 0.1842; neighbours 1 Si at 1.58 Å, 2 Li at 1.83–1.99 Å, 1 V at 2.16 Å
O ×2 at 0.1644 0.0447 0.3740; neighbours 1 Si at 1.61 Å, 3 V at 2.21–2.27 Å
O ×2 at 0.3054 0.1455 0.0912; neighbours 2 Si at 1.63 Å
O ×2 at 0.2381 0.3843 0.2927; neighbours 2 Si at 1.61–1.63 Å
O ×2 at 0.0587 0.6883 0.7437; neighbours 2 Si at 1.61–1.63 Å, 1 Li at 2.07 Å
O ×2 at 0.4111 0.6790 0.0714; neighbours 2 Si at 1.58 Å
O ×2 at 0.2339 0.6735 0.4307; neighbours 1 Si at 1.60 Å, 2 V at 2.17 Å
O ×2 at 0.2831 0.3127 0.5458; neighbours 1 Si at 1.62 Å, 1 Li at 1.90 Å, 2 V at 2.28 Å
O ×2 at 0.5650 0.4210 0.3200; neighbours 2 Si at 1.60–1.65 Å, 1 Li at 2.48 Å
O ×2 at 0.3741 0.2103 0.8082; neighbours 1 Si at 1.58 Å, 2 Li at 1.79–2.04 Å, 1 V at 2.07 Å
O ×2 at 0.2104 0.4848 0.9950; neighbours 2 Si at 1.62 Å
O ×2 at 0.2903 0.9408 0.6314; neighbours 1 Si at 1.61 Å, 3 V at 2.18–2.73 Å, 1 Li at 2.22 Å
O ×2 at 0.2110 0.8207 0.8991; neighbours 2 Si at 1.64 Å, 1 Li at 1.86 Å
Volume 241.4 Å³ per formula unit, formation energy -63.31 eV per formula unit

### RbCdN3O6
Space group R3 (No. 146), 33 atoms in the conventional cell
Cell: a = 7.545 Å, c = 9.095 Å
Rb ×3 at 0.3333 0.6667 0.1197; neighbours 12 O at 3.01–3.28 Å
Cd ×3 at 0.3333 0.6667 0.6560; neighbours 6 O at 2.40–2.56 Å
N ×9 at 0.0543 0.5496 0.4788; neighbours 2 O at 1.24–1.26 Å
O ×9 at 0.4011 0.9578 0.3710; neighbours 1 N at 1.24 Å, 1 Cd at 2.56 Å, 2 Rb at 3.03–3.28 Å
O ×9 at 0.7688 0.0007 0.1710; neighbours 1 N at 1.26 Å, 1 Cd at 2.40 Å, 2 Rb at 3.01–3.10 Å
Volume 149.5 Å³ per formula unit, formation energy -7.75 eV per formula unit

### Na3GaSe3
Space group P2_1/c (No. 14), 28 atoms in the conventional cell
Cell: a = 7.435 Å, b = 7.200 Å, c = 14.995 Å, β = 119.23 °
Na ×4 at 0.5598 0.0308 0.2864; neighbours 6 Se at 2.90–3.55 Å
Na ×4 at 0.7732 0.0018 0.1077; neighbours 6 Se at 2.86–3.42 Å
Na ×4 at 0.1876 0.0024 0.3963; neighbours 6 Se at 2.95–3.56 Å
Ga ×4 at 0.8332 0.6448 0.4178; neighbours 4 Se at 2.36–2.47 Å
Se ×4 at 0.1535 0.8027 0.0739; neighbours 2 Ga at 2.42–2.47 Å, 6 Na at 2.90–3.56 Å
Se ×4 at 0.1555 0.2480 0.2290; neighbours 1 Ga at 2.36 Å, 6 Na at 2.89–3.11 Å
Se ×4 at 0.5467 0.7599 0.4278; neighbours 1 Ga at 2.36 Å, 6 Na at 2.86–3.34 Å
Volume 175.1 Å³ per formula unit, formation energy -8.10 eV per formula unit

### K2BiH4Cl5O2
Space group Pnma (No. 62), 112 atoms in the conventional cell
Cell: a = 8.298 Å, b = 21.667 Å, c = 12.072 Å
K ×4 at 0.9551 0.7500 0.1587; neighbours 2 O at 2.77 Å, 7 Cl at 3.18–3.46 Å
K ×4 at 0.7954 0.7500 0.8366; neighbours 2 O at 2.80 Å, 7 Cl at 3.21–3.34 Å
K ×8 at 0.5212 0.0483 0.6900; neighbours 3 O at 2.76–3.49 Å, 6 Cl at 3.19–3.62 Å
Bi ×8 at 0.8742 0.8497 0.5038; neighbours 6 Cl at 2.62–2.84 Å
H ×8 at 0.7847 0.6372 0.0162; neighbours 1 O at 0.97 Å
H ×8 at 0.6952 0.9748 0.8885; neighbours 1 O at 0.97 Å
H ×8 at 0.9532 0.6359 0.9640; neighbours 1 O at 0.97 Å
H ×8 at 0.7281 0.9404 0.7808; neighbours 1 O at 0.97 Å
Cl ×8 at 0.0068 0.8495 0.7034; neighbours 1 Bi at 2.65 Å, 2 K at 3.21–3.26 Å
Cl ×4 at 0.6765 0.7500 0.5741; neighbours 2 Bi at 2.84 Å, 3 K at 3.32–3.36 Å
Cl ×8 at 0.6577 0.9348 0.5505; neighbours 1 Bi at 2.63 Å, 2 K at 3.19–3.28 Å
Cl ×4 at 0.0704 0.7500 0.4343; neighbours 2 Bi at 2.83 Å, 3 K at 3.34–3.46 Å
Cl ×8 at 0.7461 0.8460 0.2961; neighbours 1 Bi at 2.72 Å, 4 K at 3.18–3.26 Å
Cl ×8 at 0.0893 0.9308 0.4406; neighbours 1 Bi at 2.62 Å, 2 K at 3.19–3.62 Å
O ×8 at 0.8764 0.6631 0.9995; neighbours 2 H at 0.97 Å, 3 K at 2.77–3.49 Å
O ×8 at 0.7400 0.9803 0.8153; neighbours 2 H at 0.97 Å, 2 K at 2.76–2.78 Å
Volume 271.3 Å³ per formula unit, formation energy -20.14 eV per formula unit

## Crystal structure (±3 kJ/mol per atom)

### SrAlF5
Space group I4/m (No. 87), 112 atoms in the conventional cell
Cell: a = 14.062 Å, c = 7.112 Å
Sr ×8 at 0.4480 0.7218 0.0000
Sr ×8 at 0.7532 0.0690 0.0000
Al ×4 at 0.0000 0.0000 0.2464
Al ×4 at 0.5000 0.0000 0.5000
Al ×8 at 0.6653 0.1823 0.5000
F ×2 at 0.0000 0.0000 0.5000
F ×2 at 0.5000 0.5000 0.5000
F ×16 at 0.8808 0.0418 0.2562
F ×4 at 0.5000 0.0000 0.2500
F ×8 at 0.5538 0.1144 0.5000
F ×8 at 0.5654 0.1093 0.0000
F ×16 at 0.6053 0.2553 0.3282
F ×16 at 0.7098 0.1014 0.3270
F ×8 at 0.2690 0.7547 0.0000
Volume 87.9 Å³ per formula unit, formation energy −2758 kJ/mol
Same arrangement of atoms: BaFeF5